Crystal structures (computed, from a machine-learned potential, ±0.03 eV per atom)

SmY4Se5
Space group R-3m (No. 166), 30 atoms in the conventional cell
Cell: a = 4.075 Å, c = 50.004 Å
Sm ×3 at 0.0000 0.0000 0.0000
Y ×6 at 0.3333 0.6667 0.0697
Y ×6 at 0.6667 0.3333 0.1338
Se ×6 at 0.0000 0.0000 0.2965
Se ×6 at 0.6667 0.3333 0.2316
Se ×3 at 0.3333 0.6667 0.1667
Volume 239.7 Å³ per formula unit, formation energy -20.86 eV per formula unit
Same arrangement of atoms: CeU4N5, Mn4VSe5, ZnNi4O5, SnPb4Te5

LaPO4
Space group Pnma (No. 62), 24 atoms in the conventional cell
Cell: a = 7.414 Å, b = 5.184 Å, c = 9.133 Å
La ×4 at 0.4813 0.2500 0.8047
P ×4 at 0.7515 0.7500 0.5796
O ×4 at 0.5376 0.2500 0.0849
O ×8 at 0.6890 0.9940 0.6566
O ×4 at 0.7973 0.2500 0.9169
Volume 87.8 Å³ per formula unit, formation energy -20.09 eV per formula unit

* * *

Crystal structures (±0.05 eV per atom)

Na6Ca7GeS12O48
Space group P1 (No. 1), 222 atoms in the conventional cell
Cell: a = 8.841 Å, b = 15.202 Å, c = 22.385 Å, α = 89.64 °, β = 89.90 °, γ = 89.52 °
Na: neighbours 6 to 9 O at 2.24–3.05 Å
Ca: neighbours 6 to 8 O at 2.20–3.13 Å
Ge: neighbours 6 O at 1.83–1.91 Å
S: neighbours 4 O at 1.44–1.55 Å
O: neighbours 1 S at 1.44–1.55 Å, 0 to 2 Ca at 2.20–3.13 Å, 0 to 3 Na at 2.24–3.05 Å, 0 to 1 Ge at 1.83–1.91 Å
Volume 1002.8 Å³ per formula unit, formation energy -163.82 eV per formula unit

---

RbH2N
Space group P2_1/m (No. 11), 8 atoms in the conventional cell
Cell: a = 4.786 Å, b = 3.918 Å, c = 6.354 Å, β = 97.89 °
Rb ×2 at 0.7095 0.2500 0.8026; neighbours 6 N at 2.93–3.46 Å
H ×4 at 0.8259 0.4516 0.3686; neighbours 1 N at 1.02 Å
N ×2 at 0.7803 0.2500 0.2672; neighbours 2 H at 1.02 Å, 6 Rb at 2.93–3.46 Å
Volume 59.0 Å³ per formula unit, formation energy -1.47 eV per formula unit